# Relaxed crystal structure (calculated, ±0.05 eV per atom)

### CuZnAs
Space group Pmn2_1 (No. 31), 6 atoms in the conventional cell
Cell: a = 4.165 Å, b = 4.164 Å, c = 5.742 Å
Zn ×2 at 0.0000 0.2099 0.0213
Cu ×2 at 0.5000 0.7972 0.0321
As ×2 at 0.5000 0.2915 0.7747
Volume 49.8 Å³ per formula unit, formation energy -0.32 eV per formula unit